Lowest-energy products of mixtures of solids, 0 K (computed, from a machine-learned potential)

3 IrTe2 + 4 Zr → ZrIr3 + 3 ZrTe2
Formation energies (kcal/mol): IrTe2 -22.6; Zr 0.0; ZrIr3 -69.0; ZrTe2 -71.0.
ΔE = 1×(-69.0) + 3×(-71.0) − 3×(-22.6) − 4×(0.0) ≈ -214 ± 11 kcal/mol

CaCl2 + Sr → Ca + SrCl2
Formation energies (kcal/mol): CaCl2 -191; Sr 0; Ca 0; SrCl2 -200.
ΔE = 1×(0) + 1×(-200) − 1×(-191) − 1×(0) = -9 ± 1.8 kcal/mol

AsF5 + NiF2: no products of lower energy found

* * *

Bond lengths by coordination number

| bond | neighbours | average length, median (Å) | average length, middle 80% (Å) | crystals | example |
| --- | --- | --- | --- | --- | --- |
| Ir–Te | 6 | 2.66 | 2.64–2.67 | 11 | IrTe6Br3 |
| Pt–Te | 6 | 2.68 | 2.66–2.69 | 5 | Pt3Te4 |
| Au–Te | 6 | 2.84 | 2.80–2.87 | 6 | AgAu4Te10 |

* * *

Lowest-energy products of mixtures of solids, 0 K

IrTe2 + 2 Cs2Te -> Ir + 4 CsTe   -9 ± 8 kcal/mol
ReSe2 + Hf -> Re + HfSe2   -75 ± 4 kcal/mol

* * *

Crystal structure (±3 kJ/mol per atom)

### IrSbTe
Space group P2_13 (No. 198), 12 atoms in the conventional cell
Cell: a = 6.386 Å
Sb ×4 at 0.8728 0.3728 0.1272
Te ×4 at 0.1252 0.6252 0.8748
Ir ×4 at 0.4984 0.9984 0.5016
Volume 65.1 Å³ per formula unit, formation energy -144 kJ/mol
Same arrangement of atoms: CoPSe, PtAsS, PtBiTe, RhAsS

* * *

Lowest-energy products of mixtures of solids, 0 K

IrTe2 + OsTe2: no products of lower energy found
WBr6 + 6 Cs ⟶ W + 6 CsBr   -503 ± 6 kcal/mol
TcCl4 + RhCl3: no products of lower energy found
GeTe + TiTe2: no products of lower energy found
ZrSe2 + TiSe2: no products of lower energy found
KF + Tl: no products of lower energy found

* * *

IrTe2 + Gd2Te3: no products of lower energy found

VF5 + NbF5: no products of lower energy found

YF3 + PdF2: no products of lower energy found

NdI3 + AsI3: no products of lower energy found

2 CeO2 + Eu ⟶ Ce2O3 + EuO
Formation energies (kJ/mol): CeO2 -1103.4; Eu 0.0; Ce2O3 -1810.0; EuO -596.2.
ΔE = 1×(-1810.0) + 1×(-596.2) − 2×(-1103.4) − 1×(0.0) ≈ -199 ± 13 kJ/mol

3 ThS2 + 4 Lu ⟶ Th + 4 LuS + 2 ThS
Formation energies (kJ/mol): ThS2 -667.31; Lu 0.00; Th 0.00; LuS -404.59; ThS -392.50.
ΔE = 1×(0.00) + 4×(-404.59) + 2×(-392.50) − 3×(-667.31) − 4×(0.00) ≈ -401 ± 110 kJ/mol

Cs2Te + Cu: no products of lower energy found

P3N5 + GdN: no products of lower energy found

* * *

IrTe2 + Ag: no products of lower energy found

NdBr3 + Zr: no products of lower energy found

Li2Te + IrTe2: no products of lower energy found

CaCl2 + 2 Li ⟶ Ca + 2 LiCl
Formation energies (eV): CaCl2 -8.30; Li 0.00; Ca 0.00; LiCl -4.25.
ΔE = 1×(0.00) + 2×(-4.25) − 1×(-8.30) − 2×(0.00) = -0.20 ± 0.1 eV

PmBr3 + TaBr5: no products of lower energy found

RhBr3 + PbBr2: no products of lower energy found

* * *

Coordination of Ir by Te alone, 25 crystal sites

- 6: share 88%
- 5: share 12%